AgCa2WO6 polymorphs (computed, ±1.5 kcal/mol)

A) P-1, 124.3 Å³ per formula unit, energy above the lowest 0.0 kcal/mol; a = 5.569 Å, b = 5.898 Å, c = 7.611 Å, α = 90.2 °, β = 91.0 °, γ = 95.8 °
   Ca: 8 O at 2.29–2.88 Å
   Ag: 6 O at 2.10–2.61 Å
   W: 6 O at 1.89–1.95 Å
   O: 1 W at 1.89–1.95 Å, 2 to 3 Ca at 2.29–2.88 Å, 1 Ag at 2.10–2.61 Å
B) P1, 129.1 Å³ per formula unit, energy above the lowest 8.7 kcal/mol; a = 5.437 Å, b = 5.593 Å, c = 5.716 Å, α = 61.5 °, β = 61.9 °, γ = 89.9 °
   Ca: 6 O at 2.26–2.70 Å
   Ag: 6 O at 2.09–2.68 Å
   W: 6 O at 1.86–2.04 Å
   O: 1 W at 1.86–2.04 Å, 1 Ag at 2.09–2.68 Å, 2 Ca at 2.26–2.70 Å


AgAlW2O8 polymorphs (±8 kJ/mol)

a) P2/c, 132.7 Å³ per formula unit, energy above the lowest 0.0 kJ/mol; a = 5.027 Å, b = 5.812 Å, c = 10.268 Å, β = 117.8 °
   Al (0.500, 0.689, 0.250): 6 O at 1.85–2.07 Å
   Ag (0.000, 0.347, 0.250): 6 O at 2.18–2.37 Å
   W (0.264, 0.177, 0.006): 6 O at 1.78–2.17 Å
   O (0.729, 0.414, 0.383): 1 W at 1.78 Å, 1 Al at 2.07 Å, 1 Ag at 2.37 Å
   O (0.344, 0.900, 0.887): 2 W at 1.81–2.17 Å, 1 Ag at 2.18 Å
   O (0.295, 0.671, 0.360): 1 W at 1.81 Å, 1 Al at 1.85 Å, 1 Ag at 2.34 Å
   O (0.816, 0.889, 0.394): 1 Al at 1.96 Å, 2 W at 2.03–2.10 Å

b) P-1, 134.2 Å³ per formula unit, energy above the lowest 83.5 kJ/mol; a = 4.969 Å, b = 5.590 Å, c = 5.698 Å, α = 112.5 °, β = 110.2 °, γ = 92.9 °
   Al (0.000, 0.500, 0.000): 6 O at 1.86–2.09 Å
   Ag (0.500, 0.000, 0.000): 6 O at 2.01–2.62 Å
   W (0.745, 0.806, 0.504): 6 O at 1.79–2.17 Å
   O (0.778, 0.550, 0.212): 1 W at 1.80 Å, 1 Al at 1.86 Å
   O (0.762, 0.666, 0.742): 1 W at 1.79 Å, 1 Al at 2.09 Å, 1 Ag at 2.61 Å
   O (0.871, 0.036, 0.312): 2 W at 1.81–2.17 Å, 1 Ag at 2.01 Å
   O (0.678, 0.186, 0.708): 1 Al at 2.01 Å, 2 W at 2.04–2.11 Å, 1 Ag at 2.62 Å